## Crystal structures (computed, from a machine-learned potential, ±5 kJ/mol per atom)

### CoZn3
Space group P6_3/mmc (No. 194), 8 atoms in the conventional cell
Cell: a = 5.291 Å, c = 4.256 Å
Zn ×6 at 0.3423 0.1712 0.7500; neighbours 8 Zn at 2.57–2.72 Å, 4 Co at 2.60–2.65 Å
Co ×2 at 0.6667 0.3333 0.2500; neighbours 12 Zn at 2.60–2.65 Å
Volume 51.6 Å³ per formula unit, formation energy -23 kJ/mol
Same arrangement of atoms: YPu3, PrY3, Pr3Dy, Tc3Os

---

### Li3Mn4B4O12
Space group P1 (No. 1), 69 atoms in the conventional cell
Cell: a = 8.915 Å, b = 8.953 Å, c = 11.233 Å, α = 68.07 °, β = 67.81 °, γ = 60.33 °
Li: neighbours 4 O at 1.84–2.19 Å
Mn: neighbours 5 to 6 O at 1.88–2.60 Å
B: neighbours 3 O at 1.33–1.42 Å
O: neighbours 1 B at 1.33–1.42 Å, 1 to 2 Mn at 1.88–2.60 Å, 0 to 2 Li at 1.84–2.19 Å
Volume 233.9 Å³ per formula unit, formation energy -5402 kJ/mol

---

### CaCu3Bi4O12
Space group Im-3 (No. 204), 40 atoms in the conventional cell
Cell: a = 8.040 Å
Ca ×2 at 0.0000 0.0000 0.0000; neighbours 12 O at 2.84 Å
Cu ×6 at 0.0000 0.0000 0.5000; neighbours 4 O at 1.97 Å
Bi ×8 at 0.7500 0.7500 0.7500; neighbours 6 O at 2.20 Å
O ×24 at 0.8399 0.3145 0.0000; neighbours 1 Cu at 1.97 Å, 2 Bi at 2.20 Å, 1 Ca at 2.84 Å
Volume 259.9 Å³ per formula unit, formation energy -2128 kJ/mol
Same arrangement of atoms: CaCu3Ni4O12, SrCu3Sn4O12, LaMn3Cr4O12, Cu3PrRu4O12

---

### CaLaMn2O6
Space group Pnnm (No. 58), 40 atoms in the conventional cell
Cell: a = 5.424 Å, b = 10.787 Å, c = 7.551 Å
Ca ×4 at 0.7565 0.1179 0.5000; neighbours 12 O at 2.36–3.07 Å
La ×4 at 0.7447 0.1287 0.0000; neighbours 12 O at 2.41–3.02 Å
Mn ×8 at 0.2534 0.6250 0.7531; neighbours 6 O at 1.91–1.94 Å
O ×4 at 0.1884 0.1172 0.0000; neighbours 2 Mn at 1.94 Å, 3 La at 2.41–3.02 Å, 1 Ca at 2.88 Å
O ×4 at 0.3224 0.1312 0.5000; neighbours 2 Mn at 1.91 Å, 3 Ca at 2.36–3.07 Å, 1 La at 2.62 Å
O ×4 at 0.5000 0.0000 0.7822; neighbours 2 Mn at 1.94 Å, 2 La at 2.53 Å, 2 Ca at 2.85 Å
O ×8 at 0.0146 0.7549 0.7133; neighbours 2 Mn at 1.93 Å, 2 Ca at 2.45–3.01 Å, 2 La at 2.54–2.82 Å
O ×4 at 0.0000 0.0000 0.2874; neighbours 2 Mn at 1.92 Å, 2 Ca at 2.44 Å, 2 La at 2.92 Å
Volume 110.5 Å³ per formula unit, formation energy -2692 kJ/mol